Crystal structures (computed, from a machine-learned potential, ±0.7 kcal/mol per atom)

CsSb2PO8
Space group C2/m (No. 12), 96 atoms in the conventional cell
Cell: a = 18.140 Å, b = 7.137 Å, c = 13.653 Å, β = 120.44 °
Cs ×4 at 0.1374 0.0000 0.4155; neighbours 13 O at 3.14–4.00 Å
Cs ×4 at 0.8905 0.0000 0.0737; neighbours 12 O at 3.04–3.78 Å
Sb ×8 at 0.7941 0.2510 0.2690; neighbours 6 O at 1.93–2.03 Å
Sb ×4 at 0.0490 0.5000 0.7636; neighbours 6 O at 1.91–2.02 Å
Sb ×4 at 0.1271 0.5000 0.2714; neighbours 6 O at 1.92–2.06 Å
P ×4 at 0.6578 0.0000 0.0623; neighbours 4 O at 1.50–1.54 Å
P ×4 at 0.1067 0.5000 0.4965; neighbours 4 O at 1.52–1.54 Å
O ×8 at 0.8804 0.2943 0.2277; neighbours 2 Sb at 1.91–1.94 Å, 1 Cs at 3.04 Å
O ×4 at 0.0119 0.5000 0.4069; neighbours 1 P at 1.52 Å, 1 Sb at 2.01 Å
O ×4 at 0.5956 0.0000 0.1073; neighbours 1 P at 1.53 Å, 1 Sb at 2.01 Å
O ×4 at 0.7474 0.5000 0.2250; neighbours 2 Sb at 1.93 Å, 2 Cs at 3.54–4.00 Å
O ×8 at 0.7146 0.8237 0.1042; neighbours 1 P at 1.54 Å, 1 Sb at 2.03 Å, 2 Cs at 3.19–3.65 Å
O ×4 at 0.8391 0.0000 0.3099; neighbours 2 Sb at 1.93 Å, 2 Cs at 3.55–3.78 Å
O ×4 at 0.1619 0.5000 0.4404; neighbours 1 P at 1.54 Å, 1 Sb at 2.06 Å, 3 Cs at 3.14–3.59 Å
O ×8 at 0.7071 0.7973 0.3092; neighbours 2 Sb at 1.92–1.95 Å, 2 Cs at 3.17–3.67 Å
O ×8 at 0.0354 0.3211 0.2412; neighbours 2 Sb at 1.97 Å, 2 Cs at 3.14–3.36 Å
O ×8 at 0.8736 0.3225 0.4313; neighbours 1 P at 1.53 Å, 1 Sb at 2.00 Å, 1 Cs at 3.18 Å
O ×4 at 0.8916 0.5000 0.0649; neighbours 1 P at 1.50 Å, 1 Sb at 2.02 Å, 2 Cs at 3.57 Å
Volume 190.5 Å³ per formula unit, formation energy -561 kcal/mol

---

CsSbP2O8
Space group P-3 (No. 147), 12 atoms in the conventional cell
Cell: a = 4.799 Å, c = 9.149 Å
Cs ×1 at 0.0000 0.0000 0.0000; neighbours 12 O at 3.09–3.76 Å
Sb ×1 at 0.0000 0.0000 0.5000; neighbours 6 O at 1.94 Å
P ×2 at 0.3333 0.6667 0.6893; neighbours 4 O at 1.47–1.56 Å
O ×2 at 0.6667 0.3333 0.1498; neighbours 1 P at 1.47 Å, 3 Cs at 3.09 Å
O ×6 at 0.6508 0.9484 0.6258; neighbours 1 P at 1.56 Å, 1 Sb at 1.94 Å, 1 Cs at 3.76 Å
Volume 182.4 Å³ per formula unit, formation energy -637 kcal/mol

---

Crystal structure (±0.03 eV/atom)

CsSb2S4
Space group P-1 (No. 2), 14 atoms in the conventional cell
Cell: a = 6.303 Å, b = 6.695 Å, c = 9.497 Å, α = 80.37 °, β = 88.25 °, γ = 75.45 °
Cs ×2 at 0.6748 0.1669 0.0656; neighbours 10 S at 3.44–3.82 Å
Sb ×2 at 0.0773 0.4082 0.3239; neighbours 3 S at 2.43–2.58 Å
Sb ×2 at 0.3349 0.8182 0.4542; neighbours 4 S at 2.42–2.76 Å
S ×2 at 0.4144 0.5231 0.2841; neighbours 2 Sb at 2.43–2.70 Å, 2 Cs at 3.49–3.59 Å
S ×2 at 0.1827 0.0740 0.2352; neighbours 2 Sb at 2.45–2.51 Å, 3 Cs at 3.49–3.60 Å
S ×2 at 0.9052 0.5794 0.0757; neighbours 1 S at 2.10 Å, 1 Sb at 2.58 Å, 4 Cs at 3.44–3.82 Å
S ×2 at 0.2935 0.1543 0.5945; neighbours 2 Sb at 2.42–2.76 Å, 1 Cs at 3.55 Å
Volume 191.2 Å³ per formula unit, formation energy -0.637 eV/atom

---

Polymorphs of CsPSe6 (±5 kJ/mol)

1) P2/c, 239.2 Å³ per formula unit, energy above the lowest 0.0 kJ/mol; a = 6.819 Å, b = 12.593 Å, c = 12.759 Å, β = 119.1 °
   Cs: 14 Se at 3.62–4.22 Å
   P: 4 Se at 2.15–2.27 Å
   Se: 0 to 1 P at 2.15–2.27 Å, 0 to 2 Se at 2.37–2.39 Å, 2 to 3 Cs at 3.62–4.22 Å

2) P-42_1c, 238.8 Å³ per formula unit, energy above the lowest 4.0 kJ/mol; a = 12.341 Å, c = 12.542 Å
   Cs: 16 to 20 Se at 3.61–4.73 Å
   P: 4 Se at 2.14–2.27 Å
   Se: 0 to 1 P at 2.14–2.27 Å, 0 to 2 Se at 2.34–2.38 Å, 2 to 3 Cs at 3.61–4.73 Å

---

Lowest-energy products of mixtures of solids, 0 K

Cs2Se + 3 NiSe → Cs2Ni3Se4   -1.14 ± 0.3 eV
EuCl2 + AsCl3: no products of lower energy found
Rh2O3 + CuO: no products of lower energy found
2 NbCl5 + 5 Mg → 2 Nb + 5 MgCl2   -16.56 ± 0.3 eV
CeF3 + Y → Ce + YF3   -0.25 ± 0.1 eV
ReSe2 + 4 K → Re + 2 K2Se   -6.34 ± 0.3 eV
HfTe2 + Rb2Te: no products of lower energy found
Sc2O3 + Co: no products of lower energy found
PbS2 + Sc2S3 → S + PbSc2S4   -0.16 ± 0.3 eV
3 CdO + 2 Pm → 3 Cd + Pm2O3   -11.03 ± 0.16 eV

---

Cs2Se + 3 Ag2Se → 2 CsAg3Se2
Formation energies (eV): Cs2Se -3.88; Ag2Se -0.43; CsAg3Se2 -3.30.
ΔE = 2×(-3.30) − 1×(-3.88) − 3×(-0.43) = -1.43 ± 0.4 eV

Cs2O + Ca → 2 Cs + CaO
Formation energies (eV): Cs2O -3.516; Ca 0.000; Cs 0.000; CaO -6.584.
ΔE = 2×(0.000) + 1×(-6.584) − 1×(-3.516) − 1×(0.000) ≈ -3.07 ± 0.08 eV

---

Reaction energies between solids at 0 K

3 Cs2Se + Ga2Te3 -> 3 Cs2Te + Ga2Se3   -1.07 ± 0.4 eV
2 LiCl + BeI2 -> 2 LiI + BeCl2   -0.15 ± 0.05 eV
BeTe + ZnI2 -> BeI2 + ZnTe   -0.02 ± 0.15 eV